CoV2O4 polymorphs (calculated, ±1.1 kcal/mol)

1) C2/m, 73.7 Å³ per formula unit, relative energy 0.0 kcal/mol
   V: 6 O at 2.01–2.03 Å
   V: 6 O at 2.01 Å
   V: 6 O at 2.00–2.02 Å
   Co: 4 O at 1.96 Å
   O: 1 Co at 1.96 Å, 3 V at 2.01–2.03 Å
   O: 1 Co at 1.97 Å, 3 V at 2.01 Å
   O: 1 Co at 1.96 Å, 3 V at 2.00–2.02 Å
2) Fd-3m, 73.7 Å³ per formula unit, relative energy 0.0 kcal/mol
   V: 6 O at 2.01 Å
   Co: 4 O at 1.96 Å
   O: 1 Co at 1.96 Å, 3 V at 2.01 Å
3) I4_1/a, 73.7 Å³ per formula unit, relative energy 0.0 kcal/mol
   V: 6 O at 2.00–2.03 Å
   Co: 4 O at 1.96 Å
   O: 1 Co at 1.96 Å, 3 V at 2.00–2.03 Å